## Crystal structure (calculated, machine-learned potential, ±0.05 eV/atom)

### RuN2
Space group Pnnm (No. 58), 6 atoms in the conventional cell
Cell: a = 4.076 Å, b = 4.870 Å, c = 2.685 Å
Ru ×2 at 0.0000 0.0000 0.0000
N ×4 at 0.3775 0.9076 0.5000
Volume 26.6 Å³ per formula unit, formation energy 0.485 eV/atom